Mixtures of solids and their lowest-energy products at 0 K (computed)

MnO + SiO2 = MnSiO3   -0.30 ± 0.08 eV
LiCl + SiCl4: no products of lower energy found
NiI2 + Co: no products of lower energy found

* * *

Average Li voltages between lowest structures, 0 K

MnFe3O8: step Li3MnFe3O8 to Li4MnFe3O8; Li per unit of it 3 to 4; voltage against Li metal 3.05 V; ± 0.16 V. MnFe3P4O16: step MnFe3P4O16 to Li7Mn2Fe6P8O32; Li per unit of it 0 to 3.5; voltage against Li metal 3.59 V; ± 0.13 V. MnFe3P4O16: step Li7Mn2Fe6P8O32 to Li4MnFe3P4O16; Li per unit of it 3.5 to 4; voltage against Li metal 3.50 V; ± 0.4 V. MnFe7P8O32: step MnFe7P8O32 to Li8MnFe7P8O32; Li per unit of it 0 to 8; voltage against Li metal 3.50 V; ± 0.13 V. MnHPO5: step MnHPO5 to LiMnHPO5; Li per unit of it 0 to 1; voltage against Li metal 4.58 V; ± 0.13 V. MnHPO5: step LiMnHPO5 to Li2MnHPO5; Li per unit of it 1 to 2; voltage against Li metal 2.99 V; ± 0.14 V.

* * *

Solid-state reactions, energies at 0 K

MnO + 5 CaO = Ca5MnO6   3 ± 5 kcal/mol
P2O5 + 2 SnO2 = Sn2P2O9   -19 ± 5 kcal/mol
GaCl3 + RbCl = RbGaCl4   -19 ± 1 kcal/mol
2 MnO + BaO = BaMn2O3   -6 ± 2 kcal/mol
Ta2O5 + 3 Gd2O3 = 2 Gd3TaO7   -60 ± 8 kcal/mol
La2S3 + Y2S3 = 2 LaYS3   -4 ± 5 kcal/mol